# Crystal structure (calculated, from a machine-learned potential, ±3 kJ/mol per atom)

SnP3O9
Space group P2_12_12_1 (No. 19), 52 atoms in the conventional cell
Cell: a = 8.640 Å, b = 8.777 Å, c = 8.894 Å
Sn ×4 at 0.1289 0.8635 0.1489; neighbours 6 O at 2.15–2.28 Å
P ×4 at 0.0307 0.3170 0.6906; neighbours 4 O at 1.49–1.59 Å
P ×4 at 0.1942 0.4898 0.1910; neighbours 4 O at 1.49–1.59 Å
P ×4 at 0.1953 0.7927 0.5578; neighbours 4 O at 1.48–1.60 Å
O ×4 at 0.0406 0.7688 0.6534; neighbours 2 P at 1.58–1.60 Å
O ×4 at 0.0927 0.8781 0.9102; neighbours 1 P at 1.49 Å, 1 Sn at 2.15 Å
O ×4 at 0.1049 0.6175 0.1225; neighbours 1 P at 1.49 Å, 1 Sn at 2.18 Å
O ×4 at 0.1261 0.1878 0.6331; neighbours 1 P at 1.49 Å, 1 Sn at 2.17 Å
O ×4 at 0.1256 0.4067 0.3213; neighbours 1 P at 1.49 Å, 1 Sn at 2.25 Å
O ×4 at 0.1392 0.4532 0.7432; neighbours 2 P at 1.59 Å
O ×4 at 0.1485 0.8250 0.4012; neighbours 1 P at 1.48 Å, 1 Sn at 2.28 Å
O ×4 at 0.1966 0.1034 0.1373; neighbours 1 P at 1.48 Å, 1 Sn at 2.19 Å
O ×4 at 0.2343 0.3752 0.0588; neighbours 2 P at 1.59 Å
Volume 168.6 Å³ per formula unit, formation energy -2746 kJ/mol